Relaxed crystal structures (computed, ±0.05 eV per atom)

Rb2MnO4
Space group Pnma (No. 62), 28 atoms in the conventional cell
Cell: a = 7.954 Å, b = 5.973 Å, c = 10.572 Å
Rb ×4 at 0.8356 0.2500 0.0909; neighbours 11 O at 2.89–3.58 Å
Rb ×4 at 0.5182 0.2500 0.8070; neighbours 9 O at 2.79–3.19 Å
Mn ×4 at 0.7651 0.2500 0.4206; neighbours 4 O at 1.65 Å
O ×4 at 0.2070 0.2500 0.9290; neighbours 1 Mn at 1.66 Å, 5 Rb at 2.79–3.41 Å
O ×4 at 0.9721 0.2500 0.4134; neighbours 1 Mn at 1.65 Å, 5 Rb at 2.89–3.58 Å
O ×8 at 0.6869 0.0261 0.3503; neighbours 1 Mn at 1.65 Å, 5 Rb at 2.85–3.27 Å
Volume 125.6 Å³ per formula unit, formation energy -12.13 eV per formula unit

Sr3Fe2O4F3
Space group I4/mmm (No. 139), 24 atoms in the conventional cell
Cell: a = 3.947 Å, c = 20.741 Å
Sr ×2 at 0.0000 0.0000 0.5000; neighbours 4 F at 2.79 Å, 8 O at 2.84 Å
Sr ×4 at 0.0000 0.0000 0.6722; neighbours 5 F at 2.47–2.89 Å, 4 O at 2.50 Å
Fe ×4 at 0.0000 0.0000 0.9018; neighbours 4 O at 1.97 Å, 2 F at 2.04–2.29 Å
O ×8 at 0.5000 0.0000 0.9014; neighbours 2 Fe at 1.97 Å, 4 Sr at 2.50–2.84 Å
F ×2 at 0.5000 0.5000 0.5000; neighbours 2 Fe at 2.04 Å, 4 Sr at 2.79 Å
F ×4 at 0.0000 0.0000 0.7912; neighbours 1 Fe at 2.29 Å, 5 Sr at 2.47–2.89 Å
Volume 161.6 Å³ per formula unit, formation energy -34.50 eV per formula unit

Li2CuSiO4
Space group P3_121 (No. 152), 24 atoms in the conventional cell
Cell: a = 4.947 Å, c = 11.281 Å
Li ×6 at 0.3320 0.8817 0.5859; neighbours 4 O at 1.92–2.01 Å
Cu ×3 at 0.0000 0.4602 0.1667; neighbours 4 O at 1.93–1.96 Å
Si ×3 at 0.0000 0.1819 0.6667; neighbours 4 O at 1.63 Å
O ×6 at 0.1530 0.8620 0.9583; neighbours 1 Si at 1.63 Å, 1 Cu at 1.93 Å, 2 Li at 1.95–2.01 Å
O ×6 at 0.1230 0.4316 0.5575; neighbours 1 Si at 1.63 Å, 2 Li at 1.92–1.96 Å, 1 Cu at 1.96 Å
Volume 79.7 Å³ per formula unit, formation energy -18.48 eV per formula unit
Same arrangement of atoms: Li2CrSiO4, Li2CoSiO4

Y4PtGa12
Space group Im-3m (No. 229), 34 atoms in the conventional cell
Cell: a = 8.536 Å
Y ×8 at 0.2500 0.2500 0.7500; neighbours 12 Ga at 3.02–3.04 Å, 2 Pt at 3.70 Å, 6 Y at 4.27 Å
Ga ×12 at 0.2962 0.0000 0.0000; neighbours 1 Pt at 2.53 Å, 4 Ga at 2.75 Å, 4 Y at 3.04 Å
Ga ×12 at 0.5000 0.0000 0.2500; neighbours 8 Ga at 2.75–3.02 Å, 4 Y at 3.02 Å
Pt ×2 at 0.0000 0.0000 0.0000; neighbours 6 Ga at 2.53 Å, 8 Y at 3.70 Å
Volume 311.0 Å³ per formula unit, formation energy -11.92 eV per formula unit
Same arrangement of atoms: Ho4NiGa12, U4RhGa12, Y4FeGa12, Tb4AgGa12

K3Ta4F15
Space group Pc (No. 7), 88 atoms in the conventional cell
Cell: a = 4.067 Å, b = 18.825 Å, c = 19.243 Å, β = 99.57 °
K ×2 at 0.5002 0.1183 0.4862; neighbours 10 F at 2.65–3.36 Å
K ×2 at 0.6900 0.5808 0.1733; neighbours 8 F at 2.75–3.03 Å
K ×2 at 0.5394 0.3248 0.0526; neighbours 6 F at 2.50–2.85 Å
K ×2 at 0.9758 0.3153 0.4762; neighbours 9 F at 2.64–3.07 Å
K ×2 at 0.8589 0.7671 0.3573; neighbours 7 F at 2.59–2.89 Å
K ×2 at 0.8712 0.9802 0.8017; neighbours 8 F at 2.40–3.41 Å
Ta ×2 at 0.3824 0.7837 0.8016; neighbours 6 F at 1.87–2.03 Å
Ta ×2 at 0.1124 0.0229 0.1331; neighbours 6 F at 1.96–2.69 Å, 1 Ta at 2.53 Å
Ta ×2 at 0.4352 0.4830 0.4707; neighbours 6 F at 1.95–2.10 Å, 1 Ta at 2.84 Å
Ta ×2 at 0.2997 0.4645 0.3127; neighbours 4 F at 1.93–2.08 Å, 1 Ta at 2.56 Å
Ta ×2 at 0.0024 0.0540 0.9810; neighbours 6 F at 2.00–2.12 Å
Ta ×2 at 0.3421 0.4102 0.8648; neighbours 5 F at 1.99–2.18 Å, 2 Ta at 2.56–2.84 Å
Ta ×2 at 0.1586 0.7847 0.1563; neighbours 6 F at 1.90–2.05 Å
Ta ×2 at 0.0849 0.1528 0.0987; neighbours 6 F at 2.03–2.19 Å, 1 Ta at 2.53 Å
F ×2 at 0.1226 0.1154 0.6682; neighbours 2 Ta at 1.90–2.69 Å
F ×2 at 0.9880 0.9604 0.9273; neighbours 1 Ta at 2.04 Å, 3 K at 2.41–2.86 Å
F ×2 at 0.8851 0.7855 0.8050; neighbours 2 Ta at 2.03 Å
F ×2 at 0.8323 0.6137 0.3540; neighbours 2 Ta at 2.09 Å, 1 K at 2.89 Å
F ×2 at 0.2132 0.5810 0.4650; neighbours 2 Ta at 2.05–2.09 Å, 1 K at 2.64 Å
F ×2 at 0.6015 0.0101 0.6268; neighbours 2 Ta at 2.11–2.15 Å, 2 K at 3.36–3.41 Å
F ×2 at 0.7951 0.4441 0.3045; neighbours 2 Ta at 2.07 Å
F ×2 at 0.6537 0.7796 0.1533; neighbours 2 Ta at 2.03–2.05 Å
F ×2 at 0.3999 0.6974 0.4071; neighbours 1 Ta at 2.18 Å, 3 K at 2.59–2.79 Å
F ×2 at 0.3794 0.6003 0.8989; neighbours 2 Ta at 2.04–2.08 Å, 2 K at 2.87–3.07 Å
F ×2 at 0.9651 0.8356 0.4924; neighbours 2 Ta at 2.03–2.10 Å, 1 K at 2.87 Å
F ×2 at 0.5223 0.3903 0.5286; neighbours 1 Ta at 2.07 Å, 3 K at 2.65–2.81 Å
F ×2 at 0.5987 0.4727 0.0617; neighbours 1 Ta at 1.95 Å, 2 K at 2.80–2.94 Å
F ×2 at 0.9431 0.5395 0.9731; neighbours 2 Ta at 2.05–2.10 Å, 1 K at 2.74 Å
F ×2 at 0.4946 0.9519 0.4700; neighbours 2 Ta at 2.04 Å, 1 K at 3.15 Å
F ×2 at 0.5595 0.8239 0.5799; neighbours 2 Ta at 2.07–2.15 Å, 1 K at 2.85 Å
F ×2 at 0.0162 0.9632 0.0468; neighbours 2 Ta at 1.99–2.12 Å, 2 K at 2.70–2.89 Å
F ×2 at 0.3222 0.9832 0.7322; neighbours 1 Ta at 1.96 Å, 2 K at 2.40–2.44 Å
F ×2 at 0.1334 0.3134 0.6286; neighbours 1 Ta at 1.92 Å, 3 K at 2.90–3.03 Å
F ×2 at 0.4288 0.2424 0.4048; neighbours 1 Ta at 2.02 Å, 3 K at 2.77–2.83 Å
F ×2 at 0.2245 0.5090 0.7142; neighbours 1 Ta at 1.93 Å, 2 K at 2.75 Å
F ×2 at 0.3572 0.3119 0.2743; neighbours 1 Ta at 1.87 Å
F ×2 at 0.0755 0.2658 0.1037; neighbours 1 Ta at 2.13 Å, 2 K at 2.50–2.53 Å
F ×2 at 0.4147 0.1207 0.3372; neighbours 1 Ta at 1.92 Å, 3 K at 2.82–2.91 Å
F ×2 at 0.0406 0.1967 0.5504; neighbours 1 Ta at 2.04 Å, 3 K at 2.64–2.82 Å
F ×2 at 0.2782 0.6313 0.2681; neighbours 1 Ta at 1.99 Å, 2 K at 2.84–2.92 Å
F ×2 at 0.3625 0.1825 0.2021; neighbours 2 Ta at 2.01–2.19 Å
F ×2 at 0.9476 0.0940 0.8836; neighbours 1 Ta at 2.00 Å, 2 K at 2.65–2.68 Å
F ×2 at 0.8698 0.8969 0.6808; neighbours 2 Ta at 2.10–2.14 Å, 1 K at 2.80 Å
F ×2 at 0.2845 0.7818 0.2587; neighbours 1 Ta at 1.95 Å, 2 K at 2.77–2.79 Å
Volume 363.2 Å³ per formula unit, formation energy -63.86 eV per formula unit

MgCoCuO2
Space group R3m (No. 160), 15 atoms in the conventional cell
Cell: a = 3.176 Å, c = 22.909 Å
Mg ×3 at 0.6667 0.3333 0.1213; neighbours 3 O at 1.94 Å
Co ×3 at 0.0000 0.0000 0.2358; neighbours 4 O at 1.93–2.00 Å
Cu ×3 at 0.6667 0.3333 0.3477; neighbours 1 O at 1.95 Å
O ×3 at 0.0000 0.0000 0.1486; neighbours 3 Mg at 1.94 Å, 1 Co at 2.00 Å
O ×3 at 0.6667 0.3333 0.2627; neighbours 3 Co at 1.93 Å, 1 Cu at 1.95 Å
Volume 66.7 Å³ per formula unit, formation energy -6.29 eV per formula unit

---

Relaxed crystal structures (±5 kJ/mol per atom)

Pd2CuSn
Space group P4/mmm (No. 123), 4 atoms in the conventional cell
Cell: a = 3.999 Å, c = 3.748 Å
Cu ×1 at 0.5000 0.5000 0.0000; neighbours 8 Pd at 2.74 Å, 4 Sn at 2.83 Å
Sn ×1 at 0.0000 0.0000 0.0000; neighbours 8 Pd at 2.74 Å, 4 Cu at 2.83 Å
Pd ×2 at 0.5000 0.0000 0.5000; neighbours 4 Cu at 2.74 Å, 4 Sn at 2.74 Å, 4 Pd at 2.83 Å
Volume 59.9 Å³ per formula unit, formation energy -184 kJ/mol

Li2BaNiO3
Space group Pnma (No. 62), 28 atoms in the conventional cell
Cell: a = 7.953 Å, b = 6.752 Å, c = 6.949 Å
Ba ×4 at 0.0391 0.7500 0.6463; neighbours 7 O at 2.52–3.16 Å
Li ×8 at 0.1413 0.5376 0.0530; neighbours 4 O at 1.91–2.23 Å
Ni ×4 at 0.3130 0.7500 0.3205; neighbours 3 O at 1.83–1.85 Å
O ×4 at 0.0121 0.2500 0.9964; neighbours 1 Ni at 1.85 Å, 4 Li at 1.91–2.23 Å, 1 Ba at 2.52 Å
O ×8 at 0.2828 0.0035 0.8186; neighbours 1 Ni at 1.83 Å, 2 Li at 1.96–2.00 Å, 3 Ba at 2.67–3.16 Å
Volume 93.3 Å³ per formula unit, formation energy -1334 kJ/mol

C6H3F5O3Se
Space group P-1 (No. 2), 36 atoms in the conventional cell
Cell: a = 4.630 Å, b = 5.221 Å, c = 17.139 Å, α = 82.53 °, β = 87.89 °, γ = 84.04 °
H ×2 at 0.2927 0.8838 0.5797; neighbours 1 O at 1.01 Å
H ×2 at 0.0905 0.2559 0.5539; neighbours 1 O at 0.98 Å
H ×2 at 0.4288 0.2485 0.5541; neighbours 1 O at 0.98 Å
C ×2 at 0.6482 0.5174 0.7380; neighbours 2 C at 1.38 Å, 1 Se at 1.95 Å
C ×2 at 0.4846 0.3161 0.7670; neighbours 1 F at 1.33 Å, 2 C at 1.38 Å
C ×2 at 0.4702 0.2301 0.8468; neighbours 1 F at 1.33 Å, 2 C at 1.38 Å
C ×2 at 0.6233 0.3443 0.8990; neighbours 1 F at 1.32 Å, 2 C at 1.39 Å
C ×2 at 0.7858 0.5470 0.8713; neighbours 1 F at 1.33 Å, 2 C at 1.39 Å
C ×2 at 0.7955 0.6312 0.7911; neighbours 1 F at 1.33 Å, 2 C at 1.38 Å
Se ×2 at 0.6912 0.6339 0.6259; neighbours 2 O at 1.64–1.75 Å, 1 C at 1.95 Å
O ×2 at 0.3178 0.7074 0.6126; neighbours 1 H at 1.01 Å, 1 Se at 1.75 Å
O ×2 at 0.7509 0.3503 0.5931; neighbours 1 Se at 1.64 Å
O ×2 at 0.2704 0.1674 0.5341; neighbours 2 H at 0.98 Å
F ×2 at 0.3373 0.2004 0.7189; neighbours 1 C at 1.33 Å
F ×2 at 0.3129 0.0377 0.8741; neighbours 1 C at 1.33 Å
F ×2 at 0.6138 0.2585 0.9749; neighbours 1 C at 1.32 Å
F ×2 at 0.9294 0.6585 0.9210; neighbours 1 C at 1.33 Å
F ×2 at 0.9510 0.8278 0.7657; neighbours 1 C at 1.33 Å
Volume 204.2 Å³ per formula unit, formation energy -1414 kJ/mol